## Crystal structure (computed, ±0.03 eV per atom)

### Nd2Bi7O14
Space group P1 (No. 1), 23 atoms in the conventional cell
Cell: a = 4.049 Å, b = 10.029 Å, c = 10.484 Å, α = 64.26 °, β = 79.15 °, γ = 89.84 °
Nd ×1 at 0.9863 0.0024 0.0069; neighbours 8 O at 2.39–2.54 Å
Nd ×1 at 0.6426 0.9900 0.6785; neighbours 8 O at 2.41–2.59 Å
Bi ×1 at 0.3064 0.9762 0.3468; neighbours 7 O at 2.23–2.67 Å
Bi ×1 at 0.4523 0.6834 0.0416; neighbours 4 O at 2.10–2.36 Å
Bi ×1 at 0.7983 0.3248 0.3229; neighbours 5 O at 2.03–2.42 Å
Bi ×1 at 0.1445 0.3157 0.6379; neighbours 4 O at 2.10–2.29 Å
Bi ×1 at 0.7811 0.6629 0.3885; neighbours 5 O at 2.14–2.66 Å
Bi ×1 at 0.1887 0.6554 0.7065; neighbours 5 O at 2.09–2.68 Å
Bi ×1 at 0.5689 0.3313 0.9756; neighbours 5 O at 2.06–2.90 Å
O ×1 at 0.4466 0.1050 0.0778; neighbours 2 Bi at 2.06–2.49 Å, 2 Nd at 2.51–2.54 Å
O ×1 at 0.8972 0.3430 0.1081; neighbours 3 Bi at 2.13–2.84 Å
O ×1 at 0.2959 0.3883 0.3282; neighbours 2 Bi at 2.13 Å
O ×1 at 0.9459 0.7334 0.1075; neighbours 3 Bi at 2.17–2.66 Å, 1 Nd at 2.43 Å
O ×1 at 0.7576 0.0988 0.4170; neighbours 3 Bi at 2.03–2.67 Å, 1 Nd at 2.42 Å
O ×1 at 0.2611 0.7306 0.4233; neighbours 4 Bi at 2.20–2.68 Å
O ×1 at 0.1156 0.0829 0.7375; neighbours 1 Bi at 2.10 Å, 3 Nd at 2.41–2.52 Å
O ×1 at 0.6867 0.2650 0.5778; neighbours 3 Bi at 2.19–2.42 Å, 1 Nd at 2.48 Å
O ×1 at 0.8301 0.9003 0.2789; neighbours 3 Bi at 2.14–2.41 Å, 1 Nd at 2.52 Å
O ×1 at 0.0083 0.2766 0.8637; neighbours 3 Bi at 2.15–2.90 Å, 1 Nd at 2.49 Å
O ×1 at 0.1858 0.8859 0.5972; neighbours 2 Bi at 2.09–2.32 Å, 2 Nd at 2.57–2.59 Å
O ×1 at 0.6631 0.6074 0.6155; neighbours 3 Bi at 2.13–2.62 Å
O ×1 at 0.5137 0.7238 0.8199; neighbours 2 Bi at 2.14–2.22 Å, 1 Nd at 2.42 Å
O ×1 at 0.5232 0.9170 0.9425; neighbours 1 Bi at 2.10 Å, 3 Nd at 2.39–2.48 Å
Volume 375.2 Å³ per formula unit, formation energy -39.58 eV per formula unit

* * *

## Crystal structures (±0.7 kcal/mol per atom)

### NdBiRu2O7
Space group Imma (No. 74), 44 atoms in the conventional cell
Cell: a = 7.229 Å, b = 7.307 Å, c = 10.270 Å
Nd ×4; neighbours 8 O at 2.22–2.52 Å
Bi ×4; neighbours 8 O at 2.23–2.53 Å
Ru ×4; neighbours 6 O at 2.00 Å
Ru ×4; neighbours 6 O at 1.99 Å
O ×4; neighbours 2 Nd at 2.22 Å, 2 Bi at 2.23 Å
O ×16; neighbours 2 Ru at 1.99 Å, 1 Bi at 2.52 Å, 1 Nd at 2.52 Å
O ×4; neighbours 2 Ru at 2.00 Å, 2 Nd at 2.51 Å
O ×4; neighbours 2 Ru at 1.99 Å, 2 Bi at 2.53 Å
Volume 135.6 Å³ per formula unit, formation energy -435 kcal/mol

---

### Nd3BiRu4O14
Space group R-3m (No. 166), 66 atoms in the conventional cell
Cell: a = 7.299 Å, c = 17.674 Å
Nd ×9; neighbours 8 O at 2.22–2.52 Å
Bi ×3; neighbours 8 O at 2.23–2.52 Å
Ru ×3; neighbours 6 O at 2.01 Å
Ru ×9; neighbours 6 O at 1.99 Å
O ×18; neighbours 2 Ru at 1.99–2.01 Å, 2 Nd at 2.51 Å
O ×18; neighbours 2 Ru at 2.00 Å, 1 Nd at 2.52 Å, 1 Bi at 2.52 Å
O ×6; neighbours 3 Nd at 2.22 Å, 1 Bi at 2.23 Å
Volume 271.8 Å³ per formula unit, formation energy -1026 kcal/mol
Same arrangement of atoms: Dy3BiRu4O14, Y3BiRu4O14, Sm3BiRu4O14, Lu3BiRu4O14

---

### Sr2NdBiO6
Space group P2_1/c (No. 14), 20 atoms in the conventional cell
Cell: a = 5.918 Å, b = 6.077 Å, c = 10.289 Å, β = 124.84 °
Sr ×4; neighbours 8 O at 2.50–3.02 Å
Nd ×2; neighbours 6 O at 2.31–2.32 Å
Bi ×2; neighbours 6 O at 2.09 Å
O ×4; neighbours 1 Bi at 2.09 Å, 1 Nd at 2.31 Å, 3 Sr at 2.53–3.01 Å
O ×4; neighbours 1 Bi at 2.10 Å, 1 Nd at 2.32 Å, 3 Sr at 2.52–3.02 Å
O ×4; neighbours 1 Bi at 2.09 Å, 1 Nd at 2.32 Å, 2 Sr at 2.50–2.60 Å
Volume 151.8 Å³ per formula unit, formation energy -613 kcal/mol

---

### Sr2NdBiO6
Space group Pn-3 (No. 201), 40 atoms in the conventional cell
Cell: a = 8.516 Å
Sr ×2; neighbours 12 O at 3.00 Å
Sr ×6; neighbours 8 O at 2.51–3.11 Å
Nd ×4; neighbours 6 O at 2.29 Å
Bi ×4; neighbours 6 O at 2.08 Å
O ×24; neighbours 1 Bi at 2.08 Å, 1 Nd at 2.29 Å, 3 Sr at 2.51–3.11 Å
Volume 154.4 Å³ per formula unit, formation energy -603 kcal/mol
Same arrangement of atoms: Sr2SmBiO6, Ca2YBiO6, NdEu2NbO6, Sr2BiSbO6

---

### Sr2NdBiO6
Space group Fm-3m (No. 225), 40 atoms in the conventional cell
Cell: a = 8.596 Å
Sr ×8; neighbours 12 O at 3.04 Å
Nd ×4; neighbours 6 O at 2.25 Å
Bi ×4; neighbours 6 O at 2.05 Å
O ×24; neighbours 1 Bi at 2.05 Å, 1 Nd at 2.25 Å, 4 Sr at 3.04 Å
Volume 158.8 Å³ per formula unit, formation energy -583 kcal/mol
Same arrangement of atoms: LiCa2ReO6, Ba2InSbO6, Cs2AgAsBr6, Cs2KYF6

---

### Nd2Bi2Ti3O12
Space group Aea2 (No. 41), 76 atoms in the conventional cell
Cell: a = 5.399 Å, b = 32.524 Å, c = 5.356 Å
Nd ×8; neighbours 12 O at 2.31–3.17 Å
Ti ×4; neighbours 6 O at 1.91–1.94 Å
Ti ×8; neighbours 6 O at 1.76–2.33 Å
Bi ×8; neighbours 7 O at 2.21–2.87 Å
O ×8; neighbours 2 Ti at 1.91–2.33 Å, 4 Nd at 2.31–3.12 Å
O ×8; neighbours 2 Ti at 2.00 Å, 2 Nd at 2.36 Å
O ×8; neighbours 4 Bi at 2.21–2.37 Å
O ×8; neighbours 1 Ti at 1.76 Å, 3 Bi at 2.45–2.87 Å
O ×8; neighbours 2 Ti at 1.91 Å, 2 Nd at 2.62 Å
O ×8; neighbours 2 Ti at 1.94 Å, 4 Nd at 2.58–3.17 Å
Volume 235.1 Å³ per formula unit, formation energy -1294 kcal/mol